## Lowest-energy products of mixtures of solids, 0 K (computed, from a machine-learned potential)

7 Nb2O5 + 14 Ta ⟶ 14 NbO + 4 Ta2O5 + Ta6O
Formation energies (kcal/mol): Nb2O5 -459; Ta 0; NbO -102; Ta2O5 -495; Ta6O -101.
ΔE = 14×(-102) + 4×(-495) + 1×(-101) − 7×(-459) − 14×(0) = -296 ± 18 kcal/mol

AlCl3 + Ru: no products of lower energy found

3 CdO + 2 Sm ⟶ 3 Cd + Sm2O3
Formation energies (kcal/mol): CdO -61.4; Sm 0.0; Cd 0.0; Sm2O3 -434.5.
ΔE = 3×(0.0) + 1×(-434.5) − 3×(-61.4) − 2×(0.0) ≈ -250 ± 4 kcal/mol

Li2Se + Ag: no products of lower energy found

3 PdI2 + 2 Er -> 3 Pd + 2 ErI3
Formation energies (eV): PdI2 -0.796; Er 0.000; Pd 0.000; ErI3 -6.023.
ΔE = 3×(0.000) + 2×(-6.023) − 3×(-0.796) − 2×(0.000) ≈ -9.66 ± 0.2 eV

CaS + IrS2: no products of lower energy found

Ga2O3 + Tc2O7: no products of lower energy found

MoSe2 + SnSe2: no products of lower energy found

Tb2S3 + As2S3: no products of lower energy found